Relaxed crystal structures (calculated, from a machine-learned potential, ±1.2 kcal/mol per atom)

### YSeO3
Space group P2_1/c (No. 14), 40 atoms in the conventional cell
Cell: a = 5.887 Å, b = 12.235 Å, c = 8.860 Å, β = 105.46 °
Y ×4 at 0.2583 0.5631 0.5826; neighbours 7 O at 2.15–2.44 Å
Y ×4 at 0.1407 0.2448 0.6612; neighbours 6 O at 2.08–2.46 Å
Se ×4 at 0.4507 0.8413 0.4789; neighbours 3 O at 1.69–1.71 Å
Se ×4 at 0.1394 0.9891 0.6809; neighbours 2 O at 1.76–1.78 Å
O ×4 at 0.5248 0.1802 0.7053; neighbours 1 Se at 1.70 Å, 2 Y at 2.33–2.44 Å
O ×4 at 0.3686 0.9837 0.8549; neighbours 1 Se at 1.76 Å, 2 Y at 2.33–2.35 Å
O ×4 at 0.2907 0.2776 0.9289; neighbours 1 Se at 1.71 Å, 2 Y at 2.33–2.46 Å
O ×4 at 0.2475 0.7531 0.9909; neighbours 1 Se at 1.69 Å, 2 Y at 2.33–2.39 Å
O ×4 at 0.0947 0.4057 0.5836; neighbours 3 Y at 2.08–2.24 Å
O ×4 at 0.0479 0.5918 0.7744; neighbours 1 Se at 1.78 Å, 2 Y at 2.32–2.38 Å
Volume 76.9 Å³ per formula unit, formation energy -275 kcal/mol

---

### Mg4Si3
Space group P1 (No. 1), 14 atoms in the conventional cell
Cell: a = 5.079 Å, b = 6.776 Å, c = 7.975 Å, α = 94.09 °, β = 91.83 °, γ = 100.35 °
Mg ×1 at 0.5233 0.1641 0.4868; neighbours 5 Si at 2.71–3.01 Å, 5 Mg at 2.96–3.52 Å
Mg ×1 at 0.8126 0.0977 0.8046; neighbours 5 Si at 2.70–3.08 Å, 6 Mg at 2.98–3.31 Å
Mg ×1 at 0.6015 0.7606 0.0390; neighbours 4 Si at 2.76–2.90 Å, 6 Mg at 3.08–3.52 Å
Mg ×1 at 0.0447 0.5233 0.9196; neighbours 4 Si at 2.70–2.97 Å, 7 Mg at 2.93–3.46 Å
Mg ×1 at 0.6846 0.6879 0.5991; neighbours 5 Si at 2.71–2.88 Å, 5 Mg at 3.02–3.46 Å
Mg ×1 at 0.1327 0.4291 0.5643; neighbours 4 Si at 2.76–2.91 Å, 8 Mg at 2.93–3.30 Å
Mg ×1 at 0.0646 0.7070 0.2811; neighbours 4 Si at 2.68–3.01 Å, 6 Mg at 3.05–3.37 Å
Mg ×1 at 0.9957 0.2175 0.2065; neighbours 5 Si at 2.69–2.89 Å, 7 Mg at 3.10–3.52 Å
Si ×1 at 0.5073 0.2257 0.0703; neighbours 3 Si at 2.42–2.50 Å, 3 Mg at 2.69–2.84 Å
Si ×1 at 0.9907 0.0194 0.4889; neighbours 1 Si at 2.52 Å, 7 Mg at 2.68–2.76 Å
Si ×1 at 0.1493 0.9259 0.9900; neighbours 2 Si at 2.44–2.50 Å, 6 Mg at 2.70–2.86 Å
Si ×1 at 0.5132 0.3968 0.8139; neighbours 1 Si at 2.42 Å, 7 Mg at 2.74–2.96 Å
Si ×1 at 0.2378 0.8478 0.6967; neighbours 2 Si at 2.44–2.52 Å, 6 Mg at 2.79–3.08 Å
Si ×1 at 0.4917 0.4971 0.2891; neighbours 1 Si at 2.46 Å, 7 Mg at 2.77–3.01 Å
Volume 134.5 Å³ per formula unit, formation energy 8 kcal/mol

---

### DyAlO3
Space group Pm-3m (No. 221), 5 atoms in the conventional cell
Cell: a = 3.669 Å
Dy ×1 at 0.0000 0.0000 0.0000; neighbours 12 O at 2.59 Å
Al ×1 at 0.5000 0.5000 0.5000; neighbours 6 O at 1.83 Å
O ×3 at 0.5000 0.5000 0.0000; neighbours 2 Al at 1.83 Å, 4 Dy at 2.59 Å
Volume 49.4 Å³ per formula unit, formation energy -419 kcal/mol
Same arrangement of atoms: GdZrO3, ErAlO3, DySnO3, TlMnCl3

---

### Sr3P4
Space group Fdd2 (No. 43), 56 atoms in the conventional cell
Cell: a = 14.209 Å, b = 17.243 Å, c = 5.803 Å
Sr ×16 at 0.5017 0.8316 0.2475; neighbours 8 P at 3.05–3.22 Å, 8 Sr at 4.04–4.13 Å
Sr ×8 at 0.7500 0.7500 0.5048; neighbours 8 P at 3.01–3.24 Å, 8 Sr at 4.07–4.13 Å
P ×16 at 0.6688 0.7506 0.0039; neighbours 2 P at 2.24–2.31 Å, 6 Sr at 3.10–3.18 Å
P ×16 at 0.9088 0.6723 0.7577; neighbours 1 P at 2.24 Å, 6 Sr at 3.01–3.24 Å
Volume 177.7 Å³ per formula unit, formation energy -177 kcal/mol